## Crystal structure (computed, from a machine-learned potential, ±0.05 eV per atom)

### Tb5Pd2Bi
Space group I4/mcm (No. 140), 32 atoms in the conventional cell
Cell: a = 7.809 Å, c = 13.428 Å
Tb ×4 at 0.5000 0.5000 0.0000; neighbours 4 Pd at 3.04 Å, 2 Bi at 3.36 Å, 8 Tb at 3.50 Å
Tb ×16 at 0.6558 0.1558 0.1408; neighbours 3 Pd at 2.96–2.98 Å, 2 Bi at 3.29 Å, 11 Tb at 3.44–4.17 Å
Bi ×4 at 0.5000 0.5000 0.2500; neighbours 10 Tb at 3.29–3.36 Å
Pd ×8 at 0.1354 0.6354 0.0000; neighbours 8 Tb at 2.96–3.04 Å, 1 Pd at 2.99 Å
Volume 204.7 Å³ per formula unit, formation energy −6.14 eV per formula unit
Same arrangement of atoms: Ho5Pd2Bi, Er5Ni2In, Tb5Ni2Sb, Tm5Ni2Bi